Crystal structures (calculated, machine-learned potential, ±0.03 eV per atom)

### NaLiGa2Si4O12
Space group C2 (No. 5), 40 atoms in the conventional cell
Cell: a = 9.502 Å, b = 8.616 Å, c = 5.252 Å, β = 108.89 °
Na ×2 at 0.0000 0.7050 0.0000; neighbours 8 O at 2.33–2.83 Å
Li ×2 at 0.0000 0.2579 0.5000; neighbours 4 O at 2.03–2.18 Å
Ga ×2 at 0.0000 0.9026 0.5000; neighbours 6 O at 1.89–2.08 Å
Ga ×2 at 0.0000 0.0987 0.0000; neighbours 6 O at 1.91–2.06 Å
Si ×4 at 0.7941 0.5923 0.4950; neighbours 4 O at 1.59–1.64 Å
Si ×4 at 0.2047 0.4100 0.0024; neighbours 4 O at 1.59–1.64 Å
O ×4 at 0.6121 0.5837 0.3891; neighbours 1 Si at 1.64 Å, 2 Ga at 1.98–2.08 Å, 1 Li at 2.03 Å
O ×4 at 0.3863 0.4222 0.1119; neighbours 1 Si at 1.64 Å, 2 Ga at 1.98–2.06 Å, 1 Na at 2.33 Å
O ×4 at 0.8557 0.5116 0.2733; neighbours 2 Si at 1.62 Å, 1 Na at 2.83 Å
O ×4 at 0.1447 0.4932 0.2259; neighbours 2 Si at 1.63 Å, 1 Na at 2.36 Å
O ×4 at 0.8594 0.7632 0.5586; neighbours 1 Si at 1.59 Å, 1 Ga at 1.89 Å, 1 Na at 2.33 Å
O ×4 at 0.1343 0.2418 0.9241; neighbours 1 Si at 1.59 Å, 1 Ga at 1.91 Å, 1 Li at 2.18 Å
Volume 203.4 Å³ per formula unit, formation energy -57.19 eV per formula unit

### Li8CoFe9O20
Space group P2/m (No. 10), 38 atoms in the conventional cell
Cell: a = 5.855 Å, b = 2.905 Å, c = 20.849 Å, β = 98.05 °
Li ×2 at 0.4035 0.5000 0.3039; neighbours 6 O at 2.10–2.27 Å
Li ×2 at 0.5963 0.0000 0.2009; neighbours 6 O at 2.09–2.28 Å
Li ×2 at 0.7987 0.5000 0.0968; neighbours 6 O at 2.00–2.18 Å
Li ×2 at 0.7982 0.0000 0.5942; neighbours 6 O at 1.96–2.25 Å
Fe ×2 at 0.8973 0.5000 0.3007; neighbours 6 O at 1.98–2.04 Å
Fe ×2 at 0.1013 0.0000 0.2005; neighbours 6 O at 1.99–2.02 Å
Fe ×2 at 0.2752 0.5000 0.0947; neighbours 6 O at 1.96–2.07 Å
Fe ×1 at 0.5000 0.0000 0.0000; neighbours 6 O at 1.87–1.90 Å
Fe ×2 at 0.2803 0.0000 0.5934; neighbours 6 O at 1.96–2.12 Å
Co ×1 at 0.5000 0.5000 0.5000; neighbours 6 O at 1.90 Å
O ×2 at 0.9415 0.5000 0.3964; neighbours 3 Fe at 1.98 Å, 2 Li at 2.09 Å
O ×2 at 0.6633 0.0000 0.3041; neighbours 3 Fe at 2.00–2.12 Å, 3 Li at 2.10–2.13 Å
O ×2 at 0.1382 0.0000 0.2969; neighbours 3 Fe at 1.99–2.03 Å, 3 Li at 2.12–2.25 Å
O ×2 at 0.3364 0.5000 0.1940; neighbours 3 Fe at 2.02–2.05 Å, 3 Li at 2.09–2.27 Å
O ×2 at 0.8621 0.5000 0.2021; neighbours 3 Fe at 2.02 Å, 3 Li at 2.13–2.18 Å
O ×2 at 0.5246 0.0000 0.0904; neighbours 3 Fe at 1.87–2.07 Å, 3 Li at 2.15–2.28 Å
O ×2 at 0.0567 0.0000 0.1029; neighbours 3 Fe at 1.96–2.01 Å, 2 Li at 2.09 Å
O ×2 at 0.2894 0.5000 0.9993; neighbours 3 Fe at 1.90–2.00 Å, 1 Li at 2.00 Å
O ×2 at 0.5240 0.5000 0.5923; neighbours 1 Co at 1.91 Å, 2 Fe at 2.04 Å, 3 Li at 2.15–2.16 Å
O ×2 at 0.2911 0.0000 0.4998; neighbours 2 Co at 1.90 Å, 1 Li at 1.96 Å, 1 Fe at 1.96 Å
Volume 351.1 Å³ per formula unit, formation energy -68.99 eV per formula unit

### Na3Si2Ge2PO12
Space group Cc (No. 9), 80 atoms in the conventional cell
Cell: a = 14.785 Å, b = 8.539 Å, c = 8.721 Å, β = 125.64 °
Na ×4 at 0.7454 0.2694 0.9993; neighbours 6 O at 2.28–2.50 Å
Na ×4 at 0.0022 0.6198 0.7503; neighbours 8 O at 2.28–2.67 Å
Na ×4 at 0.8219 0.9342 0.2693; neighbours 8 O at 2.29–3.05 Å
Si ×4 at 0.8558 0.3942 0.7510; neighbours 4 O at 1.61–1.63 Å
Si ×4 at 0.6436 0.8878 0.7453; neighbours 4 O at 1.61–1.64 Å
Ge ×4 at 0.1040 0.7469 0.5594; neighbours 6 O at 1.82–1.99 Å
Ge ×4 at 0.8949 0.7378 0.9375; neighbours 6 O at 1.78–2.19 Å
P ×4 at 0.0022 0.9678 0.7418; neighbours 4 O at 1.52–1.54 Å
O ×4 at 0.1480 0.5791 0.7312; neighbours 1 Si at 1.64 Å, 1 Ge at 1.89 Å, 3 Na at 2.28–2.50 Å
O ×4 at 0.8548 0.5821 0.7651; neighbours 1 Si at 1.61 Å, 1 Ge at 1.83 Å, 2 Na at 2.28 Å
O ×4 at 0.9306 0.0660 0.5612; neighbours 1 P at 1.54 Å, 1 Ge at 1.89 Å, 2 Na at 2.36–3.05 Å
O ×4 at 0.5684 0.5690 0.9174; neighbours 1 P at 1.52 Å, 1 Ge at 1.88 Å
O ×4 at 0.7488 0.3119 0.7206; neighbours 1 Si at 1.61 Å, 1 Ge at 1.83 Å, 2 Na at 2.29–2.49 Å
O ×4 at 0.7547 0.8196 0.7742; neighbours 1 Si at 1.62 Å, 1 Ge at 1.84 Å, 2 Na at 2.34–2.44 Å
O ×4 at 0.8711 0.3714 0.5842; neighbours 1 Si at 1.61 Å, 1 Ge at 1.78 Å, 1 Na at 2.66 Å
O ×4 at 0.1336 0.3702 0.9193; neighbours 1 Si at 1.61 Å, 1 Ge at 1.82 Å, 2 Na at 2.67–2.73 Å
O ×4 at 0.9573 0.3070 0.9410; neighbours 1 Si at 1.63 Å, 1 Ge at 1.84 Å, 2 Na at 2.45–2.65 Å
O ×4 at 0.5407 0.8108 0.5514; neighbours 1 Si at 1.62 Å, 1 Ge at 1.82 Å, 1 Na at 2.41 Å
O ×4 at 0.0844 0.8632 0.7366; neighbours 1 P at 1.53 Å, 1 Ge at 1.99 Å, 2 Na at 2.28–2.45 Å
O ×4 at 0.9175 0.8650 0.7439; neighbours 1 P at 1.54 Å, 1 Ge at 2.19 Å, 3 Na at 2.31–2.45 Å
Volume 223.7 Å³ per formula unit, formation energy -49.82 eV per formula unit